# Relaxed crystal structures (calculated, machine-learned potential, ±0.03 eV/atom)

### Sr2CuPr2MnO8
Space group P4/mmm (No. 123), 14 atoms in the conventional cell
Cell: a = 3.777 Å, c = 12.599 Å
Sr ×2 at 0.0000 0.0000 0.6437; neighbours 9 O at 2.46–2.72 Å
Pr ×2 at 0.5000 0.5000 0.1401; neighbours 9 O at 2.20–2.68 Å
Mn ×1 at 0.5000 0.5000 0.5000; neighbours 6 O at 1.89–2.33 Å
Cu ×1 at 0.0000 0.0000 0.0000; neighbours 6 O at 1.89–2.03 Å
O ×2 at 0.5000 0.5000 0.3147; neighbours 1 Pr at 2.20 Å, 1 Mn at 2.33 Å, 4 Sr at 2.72 Å
O ×2 at 0.0000 0.0000 0.8388; neighbours 1 Cu at 2.03 Å, 1 Sr at 2.46 Å, 4 Pr at 2.68 Å
O ×2 at 0.0000 0.5000 0.5000; neighbours 2 Mn at 1.89 Å, 4 Sr at 2.62 Å
O ×2 at 0.5000 0.0000 0.0000; neighbours 2 Cu at 1.89 Å, 4 Pr at 2.58 Å
Volume 179.8 Å³ per formula unit, formation energy -2.764 eV/atom
Same arrangement of atoms: Sr2MgLa2RuO8, Sr2CuNd2MnO8

### Cu2MnS2O8
Space group P-1 (No. 2), 26 atoms in the conventional cell
Cell: a = 6.219 Å, b = 6.840 Å, c = 7.381 Å, α = 87.67 °, β = 83.52 °, γ = 83.38 °
Mn ×1 at 0.0000 0.0000 0.0000; neighbours 6 O at 1.83–1.97 Å
Mn ×1 at 0.5000 0.5000 0.5000; neighbours 6 O at 1.84–1.96 Å
Cu ×2 at 0.2892 0.2401 0.2134; neighbours 4 O at 1.87–2.06 Å
Cu ×2 at 0.3039 0.7299 0.1967; neighbours 5 O at 1.87–2.42 Å
S ×2 at 0.1436 0.8687 0.6245; neighbours 3 O at 1.51–1.56 Å
S ×2 at 0.2140 0.3940 0.8415; neighbours 3 O at 1.52–1.57 Å
O ×2 at 0.6218 0.5266 0.7126; neighbours 1 Mn at 1.84 Å, 2 Cu at 1.87 Å
O ×2 at 0.7855 0.0041 0.8490; neighbours 1 Mn at 1.83 Å, 2 Cu at 1.87 Å
O ×2 at 0.3971 0.2787 0.9409; neighbours 1 S at 1.55 Å, 2 Cu at 2.01–2.06 Å
O ×2 at 0.9852 0.7171 0.6317; neighbours 1 S at 1.51 Å, 1 Cu at 1.94 Å
O ×2 at 0.2813 0.3596 0.6401; neighbours 1 S at 1.52 Å, 1 Mn at 1.94 Å
O ×2 at 0.2160 0.8742 0.8201; neighbours 1 S at 1.56 Å, 1 Mn at 1.93 Å
O ×2 at 0.0230 0.2630 0.8871; neighbours 1 S at 1.57 Å, 1 Mn at 1.97 Å, 1 Cu at 2.19 Å
O ×2 at 0.3502 0.7681 0.5134; neighbours 1 S at 1.55 Å, 1 Mn at 1.96 Å, 1 Cu at 2.42 Å
Volume 154.9 Å³ per formula unit, formation energy -1.161 eV/atom

### Sr2Cu2MnS2O2
Space group I4/mmm (No. 139), 18 atoms in the conventional cell
Cell: a = 4.054 Å, c = 17.388 Å
Sr ×4 at 0.0000 0.0000 0.5928; neighbours 4 O at 2.59 Å, 4 S at 3.18 Å
Mn ×2 at 0.0000 0.0000 0.0000; neighbours 4 O at 2.03 Å, 2 S at 3.00 Å
Cu ×4 at 0.5000 0.0000 0.7500; neighbours 4 S at 2.44 Å
S ×4 at 0.0000 0.0000 0.8277; neighbours 4 Cu at 2.44 Å, 1 Mn at 3.00 Å, 4 Sr at 3.18 Å
O ×4 at 0.5000 0.0000 0.5000; neighbours 2 Mn at 2.03 Å, 4 Sr at 2.59 Å
Volume 142.9 Å³ per formula unit, formation energy -1.808 eV/atom

### Sr3Cu2Mn2S2O5
Space group I4/mmm (No. 139), 28 atoms in the conventional cell
Cell: a = 3.841 Å, c = 26.867 Å
Sr ×2 at 0.5000 0.5000 0.0000; neighbours 12 O at 2.72–2.93 Å
Sr ×4 at 0.0000 0.0000 0.6421; neighbours 4 O at 2.50 Å, 4 S at 3.08 Å
Mn ×4 at 0.0000 0.0000 0.9269; neighbours 5 O at 1.94–1.96 Å
Cu ×4 at 0.5000 0.0000 0.7500; neighbours 4 S at 2.40 Å
S ×4 at 0.5000 0.5000 0.6963; neighbours 4 Cu at 2.40 Å, 4 Sr at 3.08 Å
O ×2 at 0.0000 0.0000 0.0000; neighbours 2 Mn at 1.96 Å, 4 Sr at 2.72 Å
O ×8 at 0.5000 0.0000 0.5823; neighbours 2 Mn at 1.94 Å, 4 Sr at 2.50–2.93 Å
Volume 198.1 Å³ per formula unit, formation energy -2.137 eV/atom
Same arrangement of atoms: Sr3Cu2Fe2Se2O5, Sr3Cu2Fe2S2O5, Sr3Co2Cu2S2O5

* * *

# Relaxed crystal structure (±0.7 kcal/mol per atom)

### Sr4Cu3Mn2S4O4
Space group P2 (No. 3), 17 atoms in the conventional cell
Cell: a = 5.653 Å, b = 5.652 Å, c = 8.973 Å, β = 108.31 °
Sr ×2 at 0.6019 0.0023 0.1998; neighbours 4 O at 2.61–2.66 Å, 4 S at 3.06–3.08 Å
Sr ×2 at 0.0976 0.4979 0.1992; neighbours 4 O at 2.60–2.65 Å, 4 S at 3.06–3.08 Å
Mn ×1 at 0.5000 0.5020 0.0000; neighbours 4 O at 2.07–2.09 Å, 2 S at 2.87 Å
Mn ×1 at 0.0000 0.9986 0.0000; neighbours 4 O at 1.91 Å, 2 S at 2.92 Å
Cu ×1 at 0.5000 0.7473 0.5000; neighbours 4 S at 2.40 Å
Cu ×1 at 0.0000 0.7501 0.5000; neighbours 4 S at 2.41–2.43 Å
Cu ×1 at 0.5000 0.2517 0.5000; neighbours 4 S at 2.41–2.43 Å
S ×2 at 0.8255 0.9974 0.6572; neighbours 3 Cu at 2.40 Å, 1 Mn at 2.92 Å, 4 Sr at 3.07 Å
S ×2 at 0.3341 0.5027 0.6629; neighbours 3 Cu at 2.41–2.43 Å, 1 Mn at 2.87 Å, 4 Sr at 3.06 Å
O ×2 at 0.7620 0.7598 0.0037; neighbours 2 Mn at 1.91–2.07 Å, 4 Sr at 2.60–2.66 Å
O ×2 at 0.2402 0.2399 0.0001; neighbours 2 Mn at 1.92–2.09 Å, 4 Sr at 2.61 Å
Volume 272.2 Å³ per formula unit, formation energy -769 kcal/mol